# Lowest-energy products of mixtures of solids, 0 K (calculated, machine-learned potential)

SnS + PbS2 = PbSnS3   -15 ± 3 kcal/mol
Ir2S3 + Ce2S3: no products of lower energy found